Relaxed crystal structures (calculated, from a machine-learned potential, ±0.7 kcal/mol per atom)

V4P3O15
Space group Cc (No. 9), 264 atoms in the conventional cell
Cell: a = 7.243 Å, b = 21.750 Å, c = 19.732 Å, β = 100.44 °
V: neighbours 6 O at 1.61–2.64 Å
P: neighbours 4 O at 1.49–1.58 Å
O: neighbours 0 to 1 P at 1.49–1.58 Å, 1 to 3 V at 1.61–2.64 Å
Volume 254.8 Å³ per formula unit, formation energy -1287 kcal/mol

VP4O12
Space group Pbcn (No. 60), 68 atoms in the conventional cell
Cell: a = 12.737 Å, b = 7.965 Å, c = 8.859 Å
V ×4 at 0.0000 0.8409 0.2500; neighbours 6 O at 1.87–1.97 Å
P ×8 at 0.1459 0.6693 0.9994; neighbours 4 O at 1.44–1.62 Å
P ×8 at 0.1471 0.9644 0.5135; neighbours 4 O at 1.49–1.56 Å
O ×8 at 0.0669 0.6836 0.1270; neighbours 1 P at 1.52 Å, 1 V at 1.87 Å
O ×8 at 0.0649 0.9767 0.6330; neighbours 1 P at 1.49 Å, 1 V at 1.97 Å
O ×8 at 0.1251 0.5682 0.8675; neighbours 1 P at 1.44 Å
O ×8 at 0.1167 0.8566 0.3801; neighbours 1 P at 1.51 Å, 1 V at 1.88 Å
O ×8 at 0.1780 0.8585 0.9527; neighbours 2 P at 1.56–1.62 Å
O ×8 at 0.2522 0.6132 0.0857; neighbours 2 P at 1.56–1.62 Å
Volume 224.7 Å³ per formula unit, formation energy -922 kcal/mol

VPO5
Space group Fdd2 (No. 43), 112 atoms in the conventional cell
Cell: a = 11.976 Å, b = 15.738 Å, c = 6.794 Å
V ×16 at 0.3576 0.1336 0.1038; neighbours 6 O at 1.58–2.19 Å
P ×16 at 0.0007 0.2848 0.7458; neighbours 4 O at 1.52–1.55 Å
O ×16 at 0.4774 0.1605 0.9291; neighbours 1 P at 1.54 Å, 1 V at 1.91 Å
O ×16 at 0.4968 0.4236 0.7457; neighbours 2 V at 1.58–2.19 Å
O ×16 at 0.1474 0.4746 0.9824; neighbours 1 P at 1.55 Å, 1 V at 1.89 Å
O ×16 at 0.0160 0.1576 0.0682; neighbours 1 P at 1.52 Å, 1 V at 1.94 Å
O ×16 at 0.1045 0.2713 0.2626; neighbours 1 P at 1.54 Å, 1 V at 1.90 Å
Volume 80.0 Å³ per formula unit, formation energy -374 kcal/mol

Relaxed crystal structure (±0.03 eV/atom)

### V3P4O15
Space group Pnma (No. 62), 88 atoms in the conventional cell
Cell: a = 17.326 Å, b = 12.126 Å, c = 5.226 Å
V ×8 at 0.1243 0.9772 0.7589
V ×4 at 0.8278 0.2500 0.4884
P ×8 at 0.3061 0.8748 0.7749
P ×8 at 0.0356 0.8672 0.2356
O ×4 at 0.6653 0.2500 0.2338
O ×4 at 0.7771 0.2500 0.7368
O ×4 at 0.5051 0.2500 0.7572
O ×8 at 0.4743 0.9507 0.2259
O ×8 at 0.3229 0.9203 0.0350
O ×8 at 0.0774 0.8686 0.9840
O ×8 at 0.1552 0.4336 0.0610
O ×8 at 0.4057 0.3692 0.9600
O ×8 at 0.2829 0.3675 0.2352
Volume 274.5 Å³ per formula unit, formation energy -2.545 eV/atom